# GPtGa (Pnma), G = La, Ce, Pr, Nd, Sm, Eu, Tb, Dy, Ho, Er, Tm, Yb and Lu (calculated, ±0.05 eV/atom)

compound  a (Å)  b (Å)  c (Å)  volume per formula unit (Å³)  formation energy (eV/atom)
LaPtGa    7.234  4.509  7.769  63.4                          -1.041
CePtGa    7.105  4.453  7.733  61.2                          -1.105
PrPtGa    7.098  4.462  7.694  60.9                          -1.098
NdPtGa    7.057  4.448  7.675  60.2                          -1.109
SmPtGa    6.993  4.418  7.640  59.0                          -1.130
EuPtGa    7.238  4.471  7.642  61.8                          -0.880
TbPtGa    6.892  4.384  7.608  57.5                          -1.153
DyPtGa    6.851  4.378  7.589  56.9                          -1.170
HoPtGa    6.811  4.370  7.582  56.4                          -1.177
ErPtGa    6.782  4.365  7.565  56.0                          -1.178
TmPtGa    6.753  4.356  7.564  55.6                          -1.173
YbPtGa    6.822  4.360  7.599  56.5                          -0.980
LuPtGa    6.682  4.351  7.538  54.8                          -1.153

* * *

# MPtGe (Pnma), M = Sm, Gd, Tb, Dy, Ho, Er, Tm and Lu

compound: SmPtGe, GdPtGe, TbPtGe, DyPtGe, HoPtGe, ErPtGe, TmPtGe, LuPtGe
a (Å): 7.100, 7.036, 6.985, 6.946, 6.912, 6.882, 6.855, 6.798
b (Å): 4.384, 4.360, 4.343, 4.335, 4.326, 4.313, 4.306, 4.282
c (Å): 7.538, 7.541, 7.522, 7.505, 7.493, 7.488, 7.480, 7.465
volume per formula unit (Å³): 58.7, 57.8, 57.1, 56.5, 56.0, 55.6, 55.2, 54.3
M–Pt distance (Å): 3.01, 2.99, 2.98, 2.97, 2.96, 2.95, 2.94, 2.92
energy of formation (eV/atom): -1.174, -1.175, -1.196, -1.209, -1.214, -1.213, -1.202, -1.176